Polymorphs of Sm2NiSn4 (calculated, machine-learned potential, ±5 kJ/mol)

a) Pnma, 164.2 Å³ per formula unit, relative energy 0.0 kJ/mol; a = 16.736 Å, b = 4.428 Å, c = 8.865 Å
   Sm (0.647, 0.750, 0.607): 10 Sn at 3.20–3.66 Å, 3 Ni at 3.45–3.52 Å, 6 Sm at 4.10–4.69 Å
   Sm (0.148, 0.750, 0.364): 10 Sn at 3.17–3.65 Å, 2 Ni at 3.27 Å, 6 Sm at 4.10–4.69 Å
   Ni (0.563, 0.250, 0.354): 5 Sn at 2.49–2.60 Å, 5 Sm at 3.27–3.52 Å
   Sn (0.010, 0.750, 0.608): 1 Ni at 2.49 Å, 4 Sn at 2.95–3.21 Å, 4 Sm at 3.17–3.45 Å
   Sn (0.009, 0.250, 0.871): 3 Ni at 2.52–2.60 Å, 4 Sm at 3.20–3.35 Å, 4 Sn at 3.20 Å
   Sn (0.173, 0.250, 0.627): 2 Sn at 2.93 Å, 6 Sm at 3.25–3.66 Å
   Sn (0.712, 0.250, 0.371): 1 Ni at 2.50 Å, 2 Sn at 2.93 Å, 6 Sm at 3.22–3.33 Å
b) Amm2, 166.2 Å³ per formula unit, relative energy 10.2 kJ/mol; a = 4.391 Å, b = 4.412 Å, c = 17.157 Å
   Sm (0.000, 0.000, 0.105): 10 Sn at 3.19–3.38 Å, 1 Ni at 3.56 Å, 6 Sm at 4.21–4.41 Å
   Sm (0.500, 0.500, 0.396): 10 Sn at 3.28–3.64 Å, 4 Ni at 3.42 Å, 6 Sm at 4.21–4.41 Å
   Ni (0.000, 0.000, 0.313): 5 Sn at 2.45–2.52 Å, 5 Sm at 3.42–3.56 Å
   Sn (0.000, 0.500, 0.242): 2 Ni at 2.52 Å, 4 Sn at 3.11 Å, 4 Sm at 3.22–3.44 Å
   Sn (0.500, 0.000, 0.242): 2 Ni at 2.51 Å, 4 Sn at 3.11 Å, 4 Sm at 3.21–3.44 Å
   Sn (0.000, 0.000, 0.456): 1 Ni at 2.45 Å, 2 Sn at 2.88 Å, 6 Sm at 3.28–3.38 Å
   Sn (0.500, 0.500, 0.065): 2 Sn at 2.88 Å, 6 Sm at 3.19–3.64 Å

---

Polymorphs of Sm2S3 (±0.8 kcal/mol)

A) I-42d, 110.5 Å³ per formula unit, relative energy 2.6 kcal/mol; a = 8.392 Å, c = 25.106 Å
   Sm (0.500, 0.000, 0.915): 8 S at 2.78–3.00 Å
   Sm (0.250, 0.620, 0.875): 8 S at 2.80–3.05 Å
   Sm (0.638, 0.741, 0.789): 8 S at 2.76–3.16 Å
   S (0.823, 0.070, 0.934): 6 Sm at 2.80–3.16 Å
   S (0.428, 0.318, 0.895): 5 Sm at 2.76–2.99 Å
   S (0.329, 0.580, 0.767): 5 Sm at 2.77–3.00 Å

B) Pnma, 111.0 Å³ per formula unit, relative energy 0.0 kcal/mol; a = 7.337 Å, b = 3.957 Å, c = 15.291 Å
   Sm (0.641, 0.250, 0.796): 8 S at 2.77–3.06 Å
   Sm (0.266, 0.250, 0.457): 7 S at 2.77–2.93 Å
   S (0.875, 0.250, 0.433): 5 Sm at 2.80–2.89 Å
   S (0.649, 0.250, 0.219): 5 Sm at 2.77–2.91 Å
   S (0.992, 0.750, 0.109): 5 Sm at 2.77–3.06 Å

---

Polymorphs of Sm2Se2O (±7 meV/atom)

A) Pnma, 113.1 Å³ per formula unit, relative energy 1 meV/atom; a = 16.061 Å, b = 3.974 Å, c = 7.090 Å
   Sm (0.539, 0.250, 0.199): 3 O at 2.33 Å, 6 Se at 3.05–3.93 Å
   Sm (0.663, 0.250, 0.757): 1 O at 2.27 Å, 5 Se at 2.84–2.94 Å
   Se (0.600, 0.750, 0.509): 5 Sm at 2.84–3.11 Å
   Se (0.679, 0.750, 0.051): 6 Sm at 2.89–3.93 Å
   O (0.531, 0.250, 0.871): 4 Sm at 2.27–2.34 Å
B) P2_1/c, 109.1 Å³ per formula unit, relative energy 0 meV/atom; a = 8.656 Å, b = 7.169 Å, c = 7.152 Å, β = 100.4 °
   Sm (0.143, 0.553, 0.753): 1 O at 2.32 Å, 6 Se at 2.86–3.03 Å
   Sm (0.427, 0.150, 0.675): 3 O at 2.32–2.36 Å, 5 Se at 2.92–3.88 Å
   Se (0.078, 0.221, 0.530): 5 Sm at 2.86–3.06 Å
   Se (0.319, 0.873, 0.931): 6 Sm at 2.92–3.88 Å
   O (0.386, 0.415, 0.851): 4 Sm at 2.32–2.36 Å